# Relaxed crystal structures (computed, machine-learned potential, ±0.7 kcal/mol per atom)

### Li2MnP3O10
Space group P2_1/m (No. 11), 32 atoms in the conventional cell
Cell: a = 4.542 Å, b = 8.438 Å, c = 9.224 Å, β = 99.44 °
Li ×4; neighbours 4 O at 1.86–2.15 Å
Mn ×2; neighbours 4 O at 1.87 Å
P ×2; neighbours 4 O at 1.48–1.62 Å
P ×2; neighbours 4 O at 1.49–1.74 Å
P ×2; neighbours 4 O at 1.47–1.67 Å
O ×4; neighbours 1 P at 1.52 Å, 1 Mn at 1.88 Å
O ×2; neighbours 1 P at 1.47 Å, 2 Li at 2.15 Å
O ×4; neighbours 1 P at 1.49 Å, 2 Li at 1.86–1.97 Å
O ×2; neighbours 1 P at 1.49 Å, 2 Li at 1.88 Å
O ×4; neighbours 1 P at 1.53 Å, 1 Mn at 1.87 Å
O ×2; neighbours 2 P at 1.62–1.67 Å
O ×2; neighbours 2 P at 1.48–1.74 Å
Volume 174.4 Å³ per formula unit, formation energy -892 kcal/mol

---

### Li2Mn2P3O12
Space group P2_1/c (No. 14), 76 atoms in the conventional cell
Cell: a = 8.195 Å, b = 8.353 Å, c = 14.318 Å, β = 123.22 °
Li ×4; neighbours 5 O at 1.99–2.34 Å
Li ×4; neighbours 4 O at 1.85–2.02 Å
Mn ×4; neighbours 6 O at 1.89–2.33 Å
Mn ×4; neighbours 6 O at 1.83–1.92 Å
P ×4; neighbours 4 O at 1.51–1.55 Å
P ×4; neighbours 4 O at 1.51–1.55 Å
P ×4; neighbours 4 O at 1.50–1.55 Å
O ×4; neighbours 1 P at 1.51 Å, 1 Mn at 1.83 Å
O ×4; neighbours 1 P at 1.51 Å, 1 Mn at 1.90 Å
O ×4; neighbours 1 P at 1.55 Å, 1 Mn at 1.87 Å, 1 Li at 2.04 Å
O ×4; neighbours 1 P at 1.54 Å, 1 Li at 1.95 Å, 1 Mn at 1.97 Å
O ×4; neighbours 1 P at 1.53 Å, 1 Mn at 1.89 Å, 1 Li at 2.00 Å
O ×4; neighbours 1 P at 1.55 Å, 1 Mn at 1.90 Å, 1 Li at 2.01 Å
O ×4; neighbours 1 P at 1.51 Å, 1 Mn at 2.07 Å, 1 Li at 2.34 Å
O ×4; neighbours 1 P at 1.53 Å, 1 Mn at 1.84 Å
O ×4; neighbours 1 P at 1.55 Å, 1 Mn at 1.92 Å, 1 Li at 1.99 Å
O ×4; neighbours 1 P at 1.55 Å, 1 Mn at 1.91 Å, 1 Li at 2.02 Å
O ×4; neighbours 1 P at 1.54 Å, 1 Mn at 1.87 Å, 1 Li at 2.03 Å
O ×4; neighbours 1 P at 1.50 Å, 1 Li at 1.85 Å, 1 Mn at 2.33 Å
Volume 205.0 Å³ per formula unit, formation energy -1044 kcal/mol

---

### LiMnPO4
Space group Pna2_1 (No. 33), 28 atoms in the conventional cell
Cell: a = 7.510 Å, b = 7.736 Å, c = 5.048 Å
Li ×4; neighbours 4 O at 1.94–2.11 Å
Mn ×4; neighbours 5 O at 2.10–2.31 Å
P ×4; neighbours 4 O at 1.52–1.55 Å
O ×4; neighbours 1 P at 1.52 Å, 1 Li at 2.01 Å, 1 Mn at 2.14 Å
O ×4; neighbours 1 P at 1.54 Å, 1 Li at 1.97 Å, 1 Mn at 2.10 Å
O ×4; neighbours 1 P at 1.53 Å, 1 Li at 1.94 Å, 1 Mn at 2.11 Å
O ×4; neighbours 1 P at 1.55 Å, 1 Li at 2.11 Å, 2 Mn at 2.15–2.31 Å
Volume 73.3 Å³ per formula unit, formation energy -409 kcal/mol

---

### LiMnP3O9
Space group P-1 (No. 2), 56 atoms in the conventional cell
Cell: a = 9.262 Å, b = 9.430 Å, c = 9.709 Å, α = 109.90 °, β = 103.88 °, γ = 108.08 °
Li ×2; neighbours 5 O at 1.97–2.15 Å
Li ×2; neighbours 4 O at 1.93–2.46 Å
Mn ×2; neighbours 6 O at 2.07–2.20 Å
Mn ×2; neighbours 6 O at 2.08–2.28 Å
P ×2; neighbours 4 O at 1.49–1.58 Å
P ×2; neighbours 4 O at 1.47–1.60 Å
P ×2; neighbours 4 O at 1.49–1.58 Å
P ×2; neighbours 4 O at 1.47–1.60 Å
P ×2; neighbours 4 O at 1.47–1.59 Å
P ×2; neighbours 4 O at 1.48–1.59 Å
O ×2; neighbours 2 P at 1.58 Å
O ×2; neighbours 2 P at 1.58–1.60 Å
O ×2; neighbours 2 P at 1.57–1.60 Å
O ×2; neighbours 1 P at 1.47 Å, 1 Mn at 2.07 Å
O ×2; neighbours 1 P at 1.47 Å, 1 Mn at 2.08 Å
O ×2; neighbours 2 P at 1.58 Å
O ×2; neighbours 1 P at 1.50 Å, 2 Mn at 2.20–2.23 Å
O ×2; neighbours 1 P at 1.50 Å, 2 Mn at 2.18–2.28 Å
O ×2; neighbours 2 P at 1.58 Å
O ×2; neighbours 2 P at 1.58 Å
O ×2; neighbours 1 P at 1.48 Å, 2 Li at 1.93–2.00 Å
O ×2; neighbours 1 P at 1.49 Å, 1 Mn at 2.16 Å
O ×2; neighbours 1 P at 1.47 Å, 1 Mn at 2.09 Å
O ×2; neighbours 1 P at 1.50 Å, 3 Li at 2.01–2.05 Å
O ×2; neighbours 1 P at 1.48 Å, 1 Mn at 2.12 Å
O ×2; neighbours 1 P at 1.50 Å, 2 Li at 2.15–2.46 Å, 1 Mn at 2.19 Å
O ×2; neighbours 1 P at 1.50 Å, 1 Li at 2.03 Å, 1 Mn at 2.21 Å
O ×2; neighbours 1 P at 1.49 Å, 1 Li at 1.97 Å, 1 Mn at 2.16 Å
Volume 174.8 Å³ per formula unit, formation energy -811 kcal/mol